## Crystal structures (computed, ±0.05 eV per atom)

### RbK2TbCl6
Space group Fm-3m (No. 225), 40 atoms in the conventional cell
Cell: a = 11.286 Å
K ×8 at 0.7500 0.2500 0.7500; neighbours 12 Cl at 4.00 Å
Rb ×4 at 0.0000 0.0000 0.0000; neighbours 6 Cl at 3.02 Å
Tb ×4 at 0.5000 0.0000 0.0000; neighbours 6 Cl at 2.62 Å
Cl ×24 at 0.7323 0.5000 0.5000; neighbours 1 Tb at 2.62 Å, 1 Rb at 3.02 Å, 4 K at 4.00 Å
Volume 359.4 Å³ per formula unit, formation energy -23.20 eV per formula unit
Same arrangement of atoms: Ca2HfSnO6, AgBa2IO6, Ba2YbTaO6, Ba2GdNbO6

### InGeCl3
Space group Cm (No. 8), 10 atoms in the conventional cell
Cell: a = 8.579 Å, b = 6.955 Å, c = 5.671 Å, β = 121.49 °
In ×2 at 0.4561 0.5000 0.0261; neighbours 4 Cl at 3.26–3.32 Å
Ge ×2 at 0.0054 0.5000 0.4940; neighbours 3 Cl at 2.29–2.32 Å
Cl ×4 at 0.8151 0.2463 0.4481; neighbours 1 Ge at 2.32 Å, 2 In at 3.26–3.32 Å
Cl ×2 at 0.8874 0.5000 0.0269; neighbours 1 Ge at 2.29 Å
Volume 144.3 Å³ per formula unit, formation energy -4.55 eV per formula unit

### PbC2O6
Space group Pnma (No. 62), 36 atoms in the conventional cell
Cell: a = 9.083 Å, b = 7.726 Å, c = 8.050 Å
Pb ×4 at 0.1076 0.2500 0.5154; neighbours 6 O at 2.41–2.74 Å
C ×8 at 0.1577 0.6496 0.7329; neighbours 2 O at 1.25 Å, 1 C at 1.55 Å
O ×8 at 0.0672 0.5776 0.6366; neighbours 1 C at 1.26 Å, 2 Pb at 2.41–2.74 Å
O ×8 at 0.2460 0.5738 0.8262; neighbours 1 C at 1.25 Å, 1 Pb at 2.44 Å
O ×4 at 0.0784 0.2500 0.0046; neighbours 1 O at 1.21 Å
O ×4 at 0.4838 0.2500 0.6006; neighbours 1 O at 1.21 Å
Volume 141.2 Å³ per formula unit, formation energy -8.82 eV per formula unit

### Ba3Yb
Space group I4/mmm (No. 139), 8 atoms in the conventional cell
Cell: a = 6.782 Å, c = 9.681 Å
Ba ×4 at 0.0000 0.5000 0.2500; neighbours 4 Yb at 4.17 Å, 10 Ba at 4.17–4.84 Å
Ba ×2 at 0.5000 0.5000 0.0000; neighbours 8 Ba at 4.17 Å, 6 Yb at 4.80–4.84 Å
Yb ×2 at 0.0000 0.0000 0.0000; neighbours 14 Ba at 4.17–4.84 Å
Volume 222.7 Å³ per formula unit, formation energy 0.08 eV per formula unit

### Li32Cr11Ti5O48
Space group C2 (No. 5), 192 atoms in the conventional cell
Cell: a = 4.985 Å, b = 8.552 Å, c = 37.819 Å, β = 91.91 °
Li ×4 at 0.6960 0.4020 0.0630; neighbours 6 O at 2.01–2.18 Å
Li ×4 at 0.4376 0.5629 0.8119; neighbours 6 O at 2.01–2.18 Å
Li ×2 at 0.5000 0.5683 0.0000; neighbours 6 O at 2.04–2.09 Å
Li ×4 at 0.6197 0.5625 0.3751; neighbours 6 O at 2.03–2.12 Å
Li ×4 at 0.6810 0.5551 0.5625; neighbours 6 O at 2.00–2.22 Å
Li ×4 at 0.7507 0.5625 0.7496; neighbours 6 O at 2.07 Å
Li ×4 at 0.3170 0.7229 0.9375; neighbours 6 O at 2.05–2.22 Å
Li ×4 at 0.8156 0.5759 0.9371; neighbours 6 O at 2.02–2.25 Å
Li ×4 at 0.4449 0.7194 0.3127; neighbours 6 O at 2.03–2.18 Å
Li ×4 at 0.8782 0.5625 0.1254; neighbours 6 O at 2.03–2.12 Å
Li ×4 at 0.9361 0.5617 0.3126; neighbours 6 O at 2.01–2.18 Å
Li ×4 at 0.7994 0.7193 0.4373; neighbours 6 O at 2.01–2.20 Å
Li ×4 at 0.3151 0.9010 0.4380; neighbours 6 O at 2.03–2.22 Å
Li ×4 at 0.4464 0.9057 0.8120; neighbours 6 O at 2.03–2.18 Å
Li ×4 at 0.9339 0.7189 0.8118; neighbours 6 O at 2.04–2.24 Å
Li ×2 at 0.5000 0.0593 0.5000; neighbours 6 O at 2.07 Å
Li ×4 at 0.9318 0.9062 0.3124; neighbours 6 O at 2.04–2.24 Å
Ti ×4 at 0.6294 0.3979 0.8754; neighbours 6 O at 1.91–1.99 Å
Ti ×4 at 0.8729 0.7275 0.6241; neighbours 6 O at 1.92–1.98 Å
Ti ×2 at 0.5000 0.8969 0.0000; neighbours 6 O at 1.92–1.97 Å
Cr ×4 at 0.7490 0.3901 0.2505; neighbours 6 O at 1.84–1.97 Å
Cr ×4 at 0.3786 0.7309 0.1264; neighbours 6 O at 1.85–1.96 Å
Cr ×2 at 0.5000 0.7309 0.5000; neighbours 6 O at 1.84–1.97 Å
Cr ×4 at 0.7496 0.7348 0.2502; neighbours 6 O at 1.84–1.97 Å
Cr ×4 at 0.3800 0.8943 0.6255; neighbours 6 O at 1.85–1.96 Å
Cr ×2 at 0.0000 0.7370 0.0000; neighbours 6 O at 1.85–1.96 Å
Cr ×2 at 0.0000 0.8861 0.5000; neighbours 6 O at 1.84–1.96 Å
O ×4 at 0.7075 0.3837 0.1537; neighbours 1 Cr at 1.89 Å, 1 Ti at 1.98 Å, 4 Li at 2.06–2.15 Å
O ×4 at 0.6612 0.3839 0.9716; neighbours 1 Cr at 1.85 Å, 1 Ti at 1.97 Å, 4 Li at 2.06–2.25 Å
O ×4 at 0.5069 0.5696 0.0966; neighbours 1 Cr at 1.91 Å, 1 Ti at 1.95 Å, 4 Li at 2.02–2.15 Å
O ×4 at 0.6330 0.5592 0.4720; neighbours 2 Cr at 1.94 Å, 4 Li at 2.00–2.10 Å
O ×4 at 0.6167 0.5626 0.2784; neighbours 2 Cr at 1.94 Å, 4 Li at 2.02–2.09 Å
O ×4 at 0.7385 0.5637 0.6545; neighbours 1 Ti at 1.95 Å, 1 Cr at 1.96 Å, 4 Li at 2.01–2.08 Å
O ×4 at 0.7633 0.5613 0.8447; neighbours 1 Ti at 1.95 Å, 1 Cr at 1.96 Å, 4 Li at 2.01–2.08 Å
O ×4 at 0.8817 0.5624 0.2224; neighbours 2 Cr at 1.94 Å, 4 Li at 2.02–2.10 Å
O ×4 at 0.3336 0.7426 0.0289; neighbours 1 Ti at 1.92 Å, 1 Cr at 1.96 Å, 4 Li at 2.01–2.13 Å
O ×4 at 0.8656 0.5681 0.0286; neighbours 1 Cr at 1.94 Å, 1 Ti at 1.95 Å, 4 Li at 2.02–2.12 Å
O ×4 at 0.4538 0.7359 0.4040; neighbours 1 Ti at 1.92 Å, 1 Cr at 1.96 Å, 4 Li at 2.03–2.12 Å
O ×4 at 0.5882 0.7454 0.7778; neighbours 2 Cr at 1.84–1.96 Å, 4 Li at 2.03–2.17 Å
O ×4 at 0.3070 0.7375 0.8462; neighbours 1 Cr at 1.85 Å, 1 Ti at 1.99 Å, 4 Li at 2.07–2.24 Å
O ×4 at 0.3374 0.8764 0.5282; neighbours 2 Cr at 1.84–1.96 Å, 4 Li at 2.01–2.17 Å
O ×4 at 0.3051 0.8876 0.3470; neighbours 1 Cr at 1.85 Å, 1 Ti at 1.98 Å, 4 Li at 2.07–2.24 Å
O ×4 at 0.4133 0.8796 0.7214; neighbours 2 Cr at 1.84–1.96 Å, 4 Li at 2.03–2.17 Å
O ×4 at 0.8374 0.7421 0.5283; neighbours 2 Cr at 1.84–1.97 Å, 4 Li at 2.03–2.22 Å
O ×4 at 0.7907 0.7413 0.3471; neighbours 1 Cr at 1.89 Å, 1 Ti at 1.97 Å, 4 Li at 2.06–2.16 Å
O ×4 at 0.9138 0.7457 0.7213; neighbours 2 Cr at 1.84–1.97 Å, 4 Li at 2.04–2.18 Å
O ×4 at 0.4553 0.8889 0.9033; neighbours 1 Ti at 1.91 Å, 1 Cr at 1.96 Å, 4 Li at 2.03–2.18 Å
O ×4 at 0.9515 0.7401 0.9024; neighbours 1 Ti at 1.93 Å, 1 Cr at 1.94 Å, 4 Li at 2.05–2.22 Å
O ×4 at 0.9495 0.8848 0.4032; neighbours 1 Ti at 1.93 Å, 1 Cr at 1.94 Å, 4 Li at 2.05–2.22 Å
O ×4 at 0.0876 0.8792 0.7780; neighbours 2 Cr at 1.84–1.97 Å, 4 Li at 2.04–2.18 Å
O ×4 at 0.5085 0.0555 0.5958; neighbours 1 Cr at 1.90 Å, 1 Ti at 1.95 Å, 4 Li at 2.03–2.13 Å
Volume 805.7 Å³ per formula unit, formation energy -233.73 eV per formula unit

### Cs2Mg2Mo3O12
Space group P2_13 (No. 198), 76 atoms in the conventional cell
Cell: a = 10.821 Å
Cs ×4 at 0.0427 0.0427 0.0427; neighbours 15 O at 3.12–4.06 Å
Cs ×4 at 0.8216 0.8216 0.8216; neighbours 15 O at 3.16–3.94 Å
Mg ×4 at 0.3373 0.3373 0.3373; neighbours 6 O at 2.06–2.08 Å
Mg ×4 at 0.6122 0.6122 0.6122; neighbours 6 O at 2.07 Å
Mo ×12 at 0.0259 0.1992 0.3767; neighbours 4 O at 1.76 Å
O ×12 at 0.0165 0.0433 0.3295; neighbours 1 Mo at 1.77 Å, 1 Mg at 2.07 Å, 2 Cs at 3.12–3.94 Å
O ×12 at 0.2758 0.4823 0.4476; neighbours 1 Mo at 1.77 Å, 1 Mg at 2.08 Å, 3 Cs at 3.22–3.64 Å
O ×12 at 0.0496 0.7891 0.2363; neighbours 1 Mo at 1.76 Å, 1 Mg at 2.07 Å, 3 Cs at 3.24–3.72 Å
O ×12 at 0.1796 0.2473 0.3959; neighbours 1 Mo at 1.76 Å, 1 Mg at 2.06 Å, 2 Cs at 3.16–4.06 Å
Volume 316.8 Å³ per formula unit, formation energy -45.56 eV per formula unit
Same arrangement of atoms: Cs2Mn2Cr3O12, Rb2Mg2Be3F12, Rb2Mg2S3O12

### SrCaCuP2O8
Space group P-1 (No. 2), 26 atoms in the conventional cell
Cell: a = 5.795 Å, b = 6.763 Å, c = 9.103 Å, α = 108.28 °, β = 103.09 °, γ = 98.44 °
Sr ×2 at 0.2874 0.8072 0.0722; neighbours 9 O at 2.49–3.36 Å
Ca ×2 at 0.0166 0.4211 0.6680; neighbours 6 O at 2.26–2.36 Å
Cu ×2 at 0.6489 0.8430 0.5431; neighbours 4 O at 1.92–2.01 Å
P ×2 at 0.3813 0.4144 0.2285; neighbours 4 O at 1.52–1.56 Å
P ×2 at 0.8473 0.0309 0.2939; neighbours 4 O at 1.51–1.57 Å
O ×2 at 0.8596 0.5791 0.8831; neighbours 1 P at 1.54 Å, 1 Ca at 2.36 Å, 2 Sr at 2.60–2.81 Å
O ×2 at 0.5957 0.4566 0.1629; neighbours 1 P at 1.52 Å, 1 Ca at 2.28 Å, 2 Sr at 2.62–3.36 Å
O ×2 at 0.6368 0.7982 0.7427; neighbours 1 P at 1.53 Å, 1 Cu at 1.95 Å, 1 Sr at 2.58 Å
O ×2 at 0.9376 0.0846 0.6870; neighbours 1 P at 1.57 Å, 1 Cu at 2.01 Å, 1 Ca at 2.32 Å, 1 Sr at 2.76 Å
O ×2 at 0.0414 0.7316 0.6012; neighbours 1 P at 1.54 Å, 2 Ca at 2.26–2.36 Å
O ×2 at 0.2653 0.0045 0.8814; neighbours 1 P at 1.51 Å, 2 Sr at 2.49–2.59 Å
O ×2 at 0.4051 0.5949 0.3911; neighbours 1 P at 1.56 Å, 1 Cu at 1.92 Å, 1 Ca at 2.36 Å
O ×2 at 0.6503 0.9332 0.3581; neighbours 1 P at 1.55 Å, 1 Cu at 1.96 Å, 1 Sr at 2.74 Å
Volume 160.3 Å³ per formula unit, formation energy -36.16 eV per formula unit

### Na2SnSi3O11
Space group C222_1 (No. 20), 68 atoms in the conventional cell
Cell: a = 7.910 Å, b = 10.133 Å, c = 11.657 Å
Na ×4 at 0.3021 0.0000 0.5000; neighbours 6 O at 2.36–2.56 Å
Na ×4 at 0.5000 0.2836 0.2500; neighbours 7 O at 2.48–2.81 Å
Si ×8 at 0.8182 0.1249 0.2877; neighbours 4 O at 1.60–1.64 Å
Si ×4 at 0.6700 0.0000 0.5000; neighbours 4 O at 1.61–1.62 Å
Sn ×4 at 0.5000 0.9148 0.2500; neighbours 6 O at 2.02–2.05 Å
O ×8 at 0.3111 0.7823 0.2735; neighbours 1 Si at 1.60 Å, 1 Sn at 2.03 Å, 1 Na at 2.48 Å
O ×8 at 0.4493 0.9104 0.0798; neighbours 1 Si at 1.61 Å, 1 Sn at 2.02 Å, 1 Na at 2.36 Å
O ×8 at 0.6690 0.0615 0.2120; neighbours 1 Si at 1.61 Å, 1 Sn at 2.05 Å, 2 Na at 2.56–2.65 Å
O ×8 at 0.7956 0.0904 0.4229; neighbours 2 Si at 1.62 Å
O ×4 at 0.5000 0.5611 0.2500; neighbours 2 Si at 1.64 Å, 1 Na at 2.81 Å
O ×8 at 0.5783 0.3328 0.4517; neighbours 2 Na at 2.48–2.51 Å
Volume 233.6 Å³ per formula unit, formation energy -36.22 eV per formula unit


## Crystal structures (±0.05 eV/atom)

V3BO6
Space group Pnma (No. 62), 40 atoms in the conventional cell
Cell: a = 10.057 Å, b = 8.527 Å, c = 4.422 Å
V ×4 at 0.9065 0.2500 0.4711
V ×8 at 0.8720 0.5697 0.9758
B ×4 at 0.7799 0.7500 0.4083
O ×8 at 0.9679 0.0830 0.2345
O ×4 at 0.9157 0.7500 0.2704
O ×8 at 0.7868 0.3896 0.7647
O ×4 at 0.7768 0.7500 0.7311
Volume 94.8 Å³ per formula unit, formation energy -2.620 eV/atom

---

Rb2CuS2O14
Space group P2_1/c (No. 14), 38 atoms in the conventional cell
Cell: a = 6.498 Å, b = 13.540 Å, c = 7.596 Å, β = 106.38 °
Rb ×4 at 0.6423 0.3526 0.3735
Cu ×2 at 0.0000 0.5000 0.0000
S ×4 at 0.7423 0.6297 0.3864
O ×4 at 0.9495 0.6628 0.3831
O ×4 at 0.7317 0.9432 0.0213
O ×4 at 0.1679 0.6226 0.0448
O ×4 at 0.6621 0.5528 0.1934
O ×4 at 0.0667 0.8891 0.3690
O ×4 at 0.7020 0.5929 0.0486
O ×4 at 0.5755 0.7028 0.3516
Volume 320.6 Å³ per formula unit, formation energy -0.900 eV/atom

---

Li2MnCrP2O8
Space group P2_1/m (No. 11), 28 atoms in the conventional cell
Cell: a = 4.697 Å, b = 6.148 Å, c = 10.212 Å, β = 91.39 °
Li ×2 at 0.5000 0.0000 0.0000
Li ×2 at 0.0000 0.0000 0.5000
Mn ×2 at 0.5322 0.7500 0.2814
Cr ×2 at 0.9481 0.7500 0.7836
P ×2 at 0.9166 0.2500 0.9110
P ×2 at 0.4047 0.7500 0.5951
O ×2 at 0.1979 0.7500 0.9486
O ×2 at 0.2399 0.2500 0.9084
O ×2 at 0.7305 0.7500 0.6038
O ×2 at 0.7135 0.2500 0.5466
O ×4 at 0.7790 0.0522 0.8405
O ×4 at 0.2752 0.5486 0.6620
Volume 147.4 Å³ per formula unit, formation energy -2.526 eV/atom

---

MgAu3
Space group Cmcm (No. 63), 64 atoms in the conventional cell
Cell: a = 5.691 Å, b = 19.909 Å, c = 9.395 Å
Mg ×8 at 0.0000 0.6237 0.5011
Mg ×4 at 0.0000 0.9591 0.7500
Mg ×4 at 0.5000 0.7063 0.7500
Au ×8 at 0.7517 0.0000 0.0000
Au ×8 at 0.0000 0.8742 0.9990
Au ×8 at 0.2484 0.6672 0.2500
Au ×8 at 0.7498 0.9168 0.2500
Au ×8 at 0.7500 0.7500 0.5000
Au ×4 at 0.0000 0.7081 0.7500
Au ×4 at 0.5000 0.9558 0.7500
Volume 66.5 Å³ per formula unit, formation energy -0.371 eV/atom